Crystal structure (computed, ±0.007 eV per atom)

Au
Space group Im-3m (No. 229), 2 atoms in the conventional cell
Cell: a = 3.225 Å
Au ×2 at 0.0000 0.0000 0.0000
Volume 16.8 Å³ per formula unit, formation energy 0.03 eV per formula unit

Crystal structures (±0.05 eV per atom)

Be2PdAu
Space group Fm-3m (No. 225), 16 atoms in the conventional cell
Cell: a = 5.721 Å
Be ×8 at 0.2500 0.2500 0.7500; neighbours 4 Pd at 2.48 Å, 4 Au at 2.48 Å
Pd ×4 at 0.0000 0.0000 0.5000; neighbours 8 Be at 2.48 Å, 6 Au at 2.86 Å
Au ×4 at 0.5000 0.0000 0.5000; neighbours 8 Be at 2.48 Å, 6 Pd at 2.86 Å
Volume 46.8 Å³ per formula unit, formation energy -1.49 eV per formula unit
Same arrangement of atoms: LiErIn2, CaHoHg2, TbLuIn2, NdCdHg2

Be2PtAu
Space group Fm-3m (No. 225), 16 atoms in the conventional cell
Cell: a = 5.744 Å
Be ×8 at 0.2500 0.2500 0.7500; neighbours 4 Pt at 2.49 Å, 4 Au at 2.49 Å
Pt ×4 at 0.0000 0.5000 0.5000; neighbours 8 Be at 2.49 Å, 6 Au at 2.87 Å
Au ×4 at 0.0000 0.5000 0.0000; neighbours 8 Be at 2.49 Å, 6 Pt at 2.87 Å
Volume 47.4 Å³ per formula unit, formation energy -1.50 eV per formula unit
Same arrangement of atoms: SmErZn2, YbEuTl2, PrNdZn2

AuBi4
Space group Fd-3m (No. 227), 40 atoms in the conventional cell, origin choice 2
Cell: a = 10.888 Å
Bi ×32 at 0.7717 0.2717 0.7717; neighbours 1 Au at 2.77 Å, 3 Bi at 3.18 Å
Au ×8 at 0.8750 0.8750 0.8750; neighbours 4 Bi at 2.77 Å
Volume 161.4 Å³ per formula unit, formation energy 1.73 eV per formula unit
Same arrangement of atoms: AuPb4

Polymorphs of Au (±7 meV/atom)

A) P6_3/mmc, 16.7 Å³ per formula unit, relative energy 8 meV/atom; a = 2.854 Å, c = 4.747 Å
   Au (0.333, 0.667, 0.250): 12 Au at 2.85–2.89 Å

B) Im-3m, 16.8 Å³ per formula unit, relative energy 30 meV/atom; a = 3.225 Å
   Au (0.000, 0.000, 0.000): 14 Au at 2.79–3.23 Å

C) Fm-3m, 16.7 Å³ per formula unit, relative energy 0 meV/atom; a = 4.059 Å
   Au (0.000, 0.000, 0.000): 12 Au at 2.87 Å

Crystal structures (±0.05 eV/atom)

### Au5Zn3
Space group Ibam (No. 72), 128 atoms in the conventional cell
Cell: a = 5.494 Å, b = 10.983 Å, c = 33.345 Å
Zn ×16 at 0.2205 0.1420 0.1878; neighbours 10 Au at 2.71–2.90 Å, 2 Zn at 3.01–3.05 Å
Zn ×16 at 0.2882 0.3612 0.0635; neighbours 10 Au at 2.70–2.86 Å, 1 Zn at 2.99 Å
Zn ×8 at 0.0000 0.5000 0.1243; neighbours 8 Au at 2.67–2.75 Å, 4 Zn at 2.99–3.05 Å
Zn ×4 at 0.0000 0.5000 0.5000; neighbours 8 Au at 2.63–2.75 Å
Zn ×4 at 0.5000 0.0000 0.2500; neighbours 8 Au at 2.67–2.75 Å, 4 Zn at 3.01 Å
Au ×16 at 0.0034 0.2564 0.1250; neighbours 5 Zn at 2.68–2.84 Å, 7 Au at 2.75–3.10 Å
Au ×16 at 0.2874 0.1077 0.0612; neighbours 6 Zn at 2.63–2.78 Å, 7 Au at 2.84–3.33 Å
Au ×16 at 0.2803 0.1038 0.3129; neighbours 6 Zn at 2.67–2.79 Å, 7 Au at 2.84–3.32 Å
Au ×8 at 0.0421 0.2578 0.0000; neighbours 5 Zn at 2.67–2.85 Å, 7 Au at 2.75–2.95 Å
Au ×8 at 0.0000 0.0000 0.1242; neighbours 6 Zn at 2.75–2.90 Å, 6 Au at 2.82–2.88 Å
Au ×8 at 0.0000 0.2570 0.2500; neighbours 5 Zn at 2.67–2.81 Å, 7 Au at 2.75–3.10 Å
Au ×4 at 0.5000 0.5000 0.5000; neighbours 6 Zn at 2.75–2.86 Å, 6 Au at 2.84 Å
Au ×4 at 0.0000 0.0000 0.2500; neighbours 6 Zn at 2.75–2.86 Å, 6 Au at 2.82–2.84 Å
Volume 125.8 Å³ per formula unit, formation energy -0.221 eV/atom

---

### ZrAu2Zn
Space group Fm-3m (No. 225), 16 atoms in the conventional cell
Cell: a = 6.527 Å
Zr ×4 at 0.5000 0.5000 0.5000; neighbours 8 Au at 2.83 Å, 6 Zn at 3.26 Å
Zn ×4 at 0.5000 0.0000 0.5000; neighbours 8 Au at 2.83 Å, 6 Zr at 3.26 Å
Au ×8 at 0.2500 0.7500 0.2500; neighbours 4 Zn at 2.83 Å, 4 Zr at 2.83 Å, 6 Au at 3.26 Å
Volume 69.5 Å³ per formula unit, formation energy -0.492 eV/atom

---

### Zr3Au
Space group Pm-3n (No. 223), 8 atoms in the conventional cell
Cell: a = 5.465 Å
Zr ×6 at 0.5000 0.2500 0.0000; neighbours 10 Zr at 2.73–3.35 Å, 4 Au at 3.06 Å
Au ×2 at 0.5000 0.5000 0.5000; neighbours 12 Zr at 3.06 Å
Volume 81.6 Å³ per formula unit, formation energy -0.353 eV/atom

---

### ZrAu2
Space group I4/mmm (No. 139), 6 atoms in the conventional cell
Cell: a = 3.537 Å, c = 8.694 Å
Zr ×2 at 0.0000 0.0000 0.0000; neighbours 10 Au at 2.88–2.90 Å, 4 Zr at 3.54 Å
Au ×4 at 0.0000 0.0000 0.6685; neighbours 5 Au at 2.87–2.93 Å, 5 Zr at 2.88–2.90 Å
Volume 54.4 Å³ per formula unit, formation energy -0.612 eV/atom